# Crystal structures (calculated, machine-learned potential, ±0.03 eV/atom)

### MgRe2O8
Space group P31m (No. 157), 33 atoms in the conventional cell
Cell: a = 10.213 Å, c = 4.883 Å
Mg ×2 at 0.3333 0.6667 0.3623; neighbours 6 O at 2.09 Å
Mg ×1 at 0.0000 0.0000 0.8633; neighbours 6 O at 2.08–2.10 Å
Re ×3 at 0.0000 0.6739 0.4901; neighbours 4 O at 1.70–1.74 Å
Re ×3 at 0.0000 0.3398 0.0032; neighbours 4 O at 1.70–1.74 Å
O ×3 at 0.0000 0.8315 0.6231; neighbours 1 Re at 1.74 Å, 1 Mg at 2.08 Å
O ×3 at 0.0000 0.6796 0.1418; neighbours 1 Re at 1.70 Å
O ×6 at 0.1617 0.6705 0.5902; neighbours 1 Re at 1.74 Å, 1 Mg at 2.09 Å
O ×3 at 0.0000 0.3475 0.6548; neighbours 1 Re at 1.70 Å
O ×6 at 0.1612 0.4970 0.1277; neighbours 1 Re at 1.74 Å, 1 Mg at 2.09 Å
O ×3 at 0.0000 0.1748 0.0914; neighbours 1 Re at 1.74 Å, 1 Mg at 2.10 Å
Volume 147.0 Å³ per formula unit, formation energy -1.906 eV/atom

---

### Nb3Te4
Space group P6_3/m (No. 176), 14 atoms in the conventional cell
Cell: a = 10.650 Å, c = 3.623 Å
Nb ×6 at 0.4885 0.1030 0.2500; neighbours 6 Te at 2.78–2.96 Å, 6 Nb at 2.95–3.86 Å
Te ×2 at 0.6667 0.3333 0.7500; neighbours 6 Nb at 2.87 Å
Te ×6 at 0.3356 0.2708 0.2500; neighbours 4 Nb at 2.78–2.96 Å
Volume 177.9 Å³ per formula unit, formation energy -0.597 eV/atom